## Crystal structure (calculated, ±3 kJ/mol per atom)

### LiMnP4O14
Space group Cc (No. 9), 80 atoms in the conventional cell
Cell: a = 11.958 Å, b = 12.513 Å, c = 9.320 Å, β = 129.38 °
Li ×4 at 0.0375 0.3808 0.8353; neighbours 4 O at 1.91–2.13 Å
Mn ×4 at 0.7514 0.2488 0.9941; neighbours 6 O at 1.83–1.93 Å
P ×4 at 0.2078 0.4455 0.6701; neighbours 4 O at 1.47–1.61 Å
P ×4 at 0.7770 0.4478 0.8154; neighbours 4 O at 1.48–1.58 Å
P ×4 at 0.9590 0.1870 0.4040; neighbours 4 O at 1.50–1.57 Å
P ×4 at 0.0380 0.2015 0.0726; neighbours 4 O at 1.46–1.60 Å
O ×4 at 0.3746 0.4218 0.8429; neighbours 2 P at 1.57–1.61 Å
O ×4 at 0.6228 0.4102 0.6359; neighbours 2 P at 1.58–1.60 Å
O ×4 at 0.2071 0.5606 0.6066; neighbours 1 P at 1.55 Å, 1 Li at 2.13 Å
O ×4 at 0.7587 0.5622 0.8623; neighbours 1 P at 1.55 Å
O ×4 at 0.1212 0.4463 0.7320; neighbours 1 P at 1.47 Å, 1 Li at 1.96 Å
O ×4 at 0.8781 0.4650 0.7770; neighbours 1 P at 1.48 Å, 1 Li at 1.93 Å
O ×4 at 0.1666 0.3716 0.5151; neighbours 1 P at 1.51 Å, 1 Mn at 1.89 Å
O ×4 at 0.8261 0.3711 0.9731; neighbours 1 P at 1.53 Å, 1 Mn at 1.84 Å
O ×4 at 0.0036 0.2204 0.5945; neighbours 1 P at 1.55 Å
O ×4 at 0.0143 0.2463 0.9101; neighbours 1 P at 1.46 Å, 1 Li at 1.91 Å
O ×4 at 0.8662 0.2699 0.2576; neighbours 1 P at 1.50 Å, 1 Mn at 1.93 Å
O ×4 at 0.1328 0.2755 0.2440; neighbours 1 P at 1.55 Å, 1 Mn at 1.83 Å
O ×4 at 0.1071 0.1608 0.4650; neighbours 1 P at 1.51 Å, 1 Mn at 1.93 Å
O ×4 at 0.8999 0.1657 0.0423; neighbours 1 P at 1.55 Å, 1 Mn at 1.85 Å
Volume 269.5 Å³ per formula unit, formation energy −3677 kJ/mol